Crystal structures (calculated, from a machine-learned potential, ±0.03 eV/atom)

Li4Mn5Sb3O16
Space group Cm (No. 8), 56 atoms in the conventional cell
Cell: a = 10.559 Å, b = 6.013 Å, c = 9.793 Å, β = 90.25 °
Li ×2 at 0.8368 0.5000 0.8656; neighbours 4 O at 1.97–2.27 Å
Li ×2 at 0.5146 0.5000 0.9934; neighbours 4 O at 1.71–2.06 Å
Li ×2 at 0.5011 0.5000 0.5079; neighbours 4 O at 1.79–1.90 Å
Li ×2 at 0.6754 0.0000 0.3996; neighbours 4 O at 1.91–2.08 Å
Mn ×2 at 0.8221 0.5000 0.5193; neighbours 6 O at 2.07–2.57 Å
Mn ×2 at 0.6699 0.5000 0.2183; neighbours 6 O at 1.94–2.26 Å
Mn ×2 at 0.6587 0.0000 0.9830; neighbours 6 O at 2.18–2.33 Å
Mn ×4 at 0.5811 0.2472 0.7153; neighbours 6 O at 1.92–2.16 Å
Sb ×4 at 0.9176 0.7469 0.2158; neighbours 6 O at 1.95–2.01 Å
Sb ×2 at 0.8274 0.0000 0.7150; neighbours 6 O at 1.94–2.01 Å
O ×4 at 0.9183 0.7684 0.6047; neighbours 1 Li at 1.90 Å, 1 Sb at 2.01 Å, 2 Mn at 2.03–2.08 Å
O ×2 at 0.9889 0.5000 0.3288; neighbours 2 Sb at 2.00 Å, 1 Li at 2.08 Å, 1 Mn at 2.57 Å
O ×2 at 0.8519 0.5000 0.0974; neighbours 2 Sb at 2.01 Å, 1 Mn at 2.26 Å, 1 Li at 2.27 Å
O ×2 at 0.9868 0.0000 0.3252; neighbours 1 Li at 1.79 Å, 2 Sb at 2.00 Å, 1 Mn at 2.20 Å
O ×2 at 0.9831 0.0000 0.8216; neighbours 1 Li at 1.71 Å, 1 Sb at 1.94 Å, 2 Mn at 2.12 Å
O ×4 at 0.7617 0.7233 0.3213; neighbours 2 Mn at 1.94–2.44 Å, 1 Sb at 1.95 Å, 1 Li at 2.05 Å
O ×2 at 0.8490 0.0000 0.1038; neighbours 2 Sb at 2.01 Å, 1 Li at 2.06 Å, 1 Mn at 2.33 Å
O ×2 at 0.6468 0.5000 0.6140; neighbours 1 Li at 1.85 Å, 3 Mn at 1.95–2.07 Å
O ×4 at 0.7393 0.2267 0.8298; neighbours 1 Li at 1.97 Å, 1 Sb at 2.00 Å, 2 Mn at 2.01–2.20 Å
O ×2 at 0.6786 0.0000 0.5946; neighbours 1 Li at 1.91 Å, 1 Sb at 1.96 Å, 2 Mn at 2.16 Å
O ×4 at 0.5774 0.2713 0.1137; neighbours 1 Li at 1.93 Å, 1 Sb at 1.97 Å, 2 Mn at 1.97–2.25 Å
O ×2 at 0.5188 0.0000 0.8191; neighbours 3 Mn at 1.92–2.18 Å, 1 Li at 1.98 Å
Volume 310.9 Å³ per formula unit, formation energy -1.986 eV/atom

Li4Mn5SbO12
Space group P-1 (No. 2), 22 atoms in the conventional cell
Cell: a = 5.108 Å, b = 5.179 Å, c = 10.404 Å, α = 96.43 °, β = 94.32 °, γ = 116.26 °
Li ×2 at 0.5854 0.9271 0.7109; neighbours 4 O at 1.90–2.04 Å
Li ×2 at 0.0682 0.4280 0.2912; neighbours 4 O at 1.91–2.13 Å
Mn ×2 at 0.1717 0.8442 0.5001; neighbours 6 O at 1.87–2.37 Å
Mn ×2 at 0.3343 0.6645 1.0000; neighbours 6 O at 1.93–2.25 Å
Mn ×1 at 0.5000 0.5000 0.5000; neighbours 6 O at 1.94–2.16 Å
Sb ×1 at 0.0000 0.0000 0.0000; neighbours 6 O at 1.96–2.01 Å
O ×2 at 0.3399 0.0043 0.1036; neighbours 1 Li at 1.90 Å, 2 Mn at 1.95–2.24 Å, 1 Sb at 1.96 Å
O ×2 at 0.0008 0.6581 0.8954; neighbours 1 Li at 1.91 Å, 2 Mn at 1.94–2.25 Å, 1 Sb at 1.97 Å
O ×2 at 0.4081 0.7799 0.3853; neighbours 3 Mn at 1.87–2.28 Å, 2 Li at 1.90–1.96 Å
O ×2 at 0.2418 0.5906 0.6041; neighbours 3 Mn at 1.92–2.37 Å, 2 Li at 1.96–1.98 Å
O ×2 at 0.8542 0.8523 0.5934; neighbours 3 Mn at 1.97–1.99 Å, 2 Li at 2.04–2.13 Å
O ×2 at 0.6985 0.7018 0.0884; neighbours 2 Mn at 1.93 Å, 1 Sb at 2.01 Å
Volume 242.8 Å³ per formula unit, formation energy -2.034 eV/atom

Li6Mn5SbO12
Space group C2/c (No. 15), 96 atoms in the conventional cell
Cell: a = 20.484 Å, b = 8.937 Å, c = 5.418 Å, β = 95.85 °
Li ×8 at 0.6418 0.7534 0.1484; neighbours 4 O at 1.88–2.14 Å
Li ×8 at 0.8571 0.5793 0.3538; neighbours 4 O at 1.86–2.12 Å
Li ×8 at 0.8568 0.0830 0.8553; neighbours 4 O at 1.83–2.10 Å
Mn ×4 at 0.7500 0.7500 0.5000; neighbours 6 O at 2.12–2.29 Å
Mn ×8 at 0.7504 0.0832 0.4997; neighbours 6 O at 1.95–2.30 Å
Mn ×4 at 0.5000 0.5824 0.2500; neighbours 6 O at 2.14–2.19 Å
Mn ×4 at 0.0000 0.5829 0.7500; neighbours 6 O at 1.93–2.21 Å
Sb ×4 at 0.5000 0.2449 0.2500; neighbours 6 O at 1.94–2.02 Å
O ×8 at 0.8039 0.7495 0.1494; neighbours 3 Mn at 1.98–2.29 Å, 3 Li at 2.05–2.12 Å
O ×8 at 0.5498 0.7664 0.0901; neighbours 1 Li at 1.88 Å, 2 Mn at 1.95–2.16 Å, 1 Sb at 2.02 Å
O ×8 at 0.5516 0.9228 0.6294; neighbours 1 Li at 1.86 Å, 2 Mn at 1.93–2.21 Å, 1 Sb at 1.98 Å
O ×8 at 0.5538 0.3982 0.1190; neighbours 1 Li at 1.83 Å, 1 Sb at 1.94 Å, 2 Mn at 2.14–2.19 Å
O ×8 at 0.6923 0.5699 0.3382; neighbours 3 Li at 1.94–2.14 Å, 3 Mn at 1.95–2.28 Å
O ×8 at 0.6925 0.0702 0.8409; neighbours 3 Li at 1.93–2.10 Å, 3 Mn at 1.95–2.30 Å
Volume 246.7 Å³ per formula unit, formation energy -2.102 eV/atom

Li2Mn3SbO8
Space group R-3 (No. 148), 42 atoms in the conventional cell
Cell: a = 5.921 Å, c = 14.980 Å
Li ×6 at 0.0000 0.0000 0.8673; neighbours 4 O at 2.00–2.10 Å
Mn ×9 at 0.5000 0.0000 0.0000; neighbours 6 O at 1.94–2.23 Å
Sb ×3 at 0.6667 0.3333 0.8333; neighbours 6 O at 1.98 Å
O ×6 at 0.0000 0.0000 0.7274; neighbours 3 Mn at 1.94 Å, 1 Li at 2.10 Å
O ×18 at 0.3632 0.2160 0.9144; neighbours 2 Mn at 1.94–2.23 Å, 1 Sb at 1.98 Å, 1 Li at 2.00 Å
Volume 151.6 Å³ per formula unit, formation energy -2.058 eV/atom

Li13Mn3Sb2O16
Space group Cm (No. 8), 68 atoms in the conventional cell
Cell: a = 10.166 Å, b = 5.951 Å, c = 9.821 Å, β = 91.15 °
Li ×4 at 0.0421 0.6999 0.7762; neighbours 5 O at 1.92–2.46 Å
Li ×4 at 0.1133 0.7030 0.0165; neighbours 5 O at 1.88–2.27 Å
Li ×2 at 0.6142 0.5000 0.5108; neighbours 5 O at 1.91–2.33 Å
Li ×2 at 0.5033 0.5000 0.9907; neighbours 4 O at 1.79–1.92 Å
Li ×2 at 0.1671 0.5000 0.2450; neighbours 6 O at 1.99–2.34 Å
Li ×2 at 0.6774 0.5000 0.7435; neighbours 4 O at 1.83–2.01 Å
Li ×2 at 0.6668 0.5000 0.2664; neighbours 6 O at 2.02–2.25 Å
Li ×2 at 0.3143 0.5000 0.0502; neighbours 6 O at 1.92–2.24 Å
Li ×2 at 0.8244 0.5000 0.5667; neighbours 4 O at 1.83–1.92 Å
Li ×4 at 0.9211 0.7980 0.5529; neighbours 5 O at 1.87–2.18 Å
Mn ×4 at 0.9140 0.7483 0.2825; neighbours 6 O at 1.90–2.27 Å
Mn ×2 at 0.3242 0.5000 0.7837; neighbours 6 O at 1.84–2.20 Å
Sb ×2 at 0.1512 0.5000 0.5183; neighbours 6 O at 1.94–2.00 Å
Sb ×2 at 0.8379 0.5000 0.0177; neighbours 6 O at 1.92–2.05 Å
O ×4 at 0.0721 0.7437 0.4018; neighbours 4 Li at 1.91–2.34 Å, 1 Mn at 1.97 Å, 1 Sb at 2.00 Å
O ×2 at 0.9954 0.5000 0.6298; neighbours 5 Li at 1.83–2.06 Å, 1 Sb at 1.94 Å
O ×4 at 0.2377 0.7369 0.6343; neighbours 5 Li at 1.92–2.46 Å, 1 Sb at 2.00 Å, 1 Mn at 2.20 Å
O ×2 at 0.1744 0.5000 0.8853; neighbours 1 Mn at 1.84 Å, 5 Li at 1.88–2.13 Å
O ×2 at 0.6680 0.5000 0.9292; neighbours 4 Li at 1.79–2.05 Å, 1 Sb at 1.92 Å
O ×2 at 0.3141 0.5000 0.4085; neighbours 1 Sb at 1.99 Å, 3 Li at 2.14–2.17 Å, 2 Mn at 2.20 Å
O ×4 at 0.7653 0.7349 0.1489; neighbours 4 Li at 1.92–2.10 Å, 1 Mn at 1.98 Å, 1 Sb at 2.05 Å
O ×2 at 0.4877 0.5000 0.6826; neighbours 6 Li at 1.87–2.14 Å, 1 Mn at 1.95 Å
O ×4 at 0.9130 0.7525 0.9145; neighbours 4 Li at 1.88–2.27 Å, 1 Sb at 1.97 Å, 1 Mn at 2.14 Å
O ×2 at 0.4825 0.5000 0.1848; neighbours 2 Mn at 1.92 Å, 3 Li at 1.92–2.14 Å
O ×2 at 0.8400 0.5000 0.3762; neighbours 2 Li at 1.88–2.05 Å, 2 Mn at 1.90 Å
O ×2 at 0.0011 0.5000 0.1346; neighbours 3 Li at 1.99–2.04 Å, 1 Sb at 2.00 Å, 2 Mn at 2.27 Å
Volume 297.0 Å³ per formula unit, formation energy -2.082 eV/atom

Li4Mn3SbO8
Space group P-1 (No. 2), 16 atoms in the conventional cell
Cell: a = 5.934 Å, b = 6.004 Å, c = 6.025 Å, α = 60.83 °, β = 61.49 °, γ = 62.04 °
Li ×1 at 0.5000 0.5000 0.5000; neighbours 6 O at 2.24–2.32 Å
Li ×1 at 0.5000 0.0000 0.0000; neighbours 6 O at 2.09–2.21 Å
Li ×1 at 0.0000 0.5000 0.0000; neighbours 6 O at 2.09–2.38 Å
Li ×1 at 0.0000 0.0000 0.5000; neighbours 6 O at 2.10–2.18 Å
Mn ×1 at 0.0000 0.5000 0.5000; neighbours 6 O at 2.15–2.17 Å
Mn ×1 at 0.5000 0.0000 0.5000; neighbours 6 O at 1.90–2.26 Å
Mn ×1 at 0.5000 0.5000 0.0000; neighbours 6 O at 2.13–2.19 Å
Sb ×1 at 0.0000 0.0000 0.0000; neighbours 6 O at 1.98–2.02 Å
O ×2 at 0.7252 0.7729 0.7184; neighbours 3 Mn at 1.90–2.15 Å, 3 Li at 2.13–2.38 Å
O ×2 at 0.7634 0.2187 0.2458; neighbours 1 Sb at 2.02 Å, 2 Mn at 2.05–2.19 Å, 3 Li at 2.10–2.32 Å
O ×2 at 0.2355 0.7708 0.2281; neighbours 1 Sb at 1.98 Å, 3 Li at 2.09–2.29 Å, 2 Mn at 2.15–2.17 Å
O ×2 at 0.2291 0.2417 0.7779; neighbours 1 Sb at 1.99 Å, 3 Li at 2.09–2.24 Å, 2 Mn at 2.17–2.26 Å
Volume 156.7 Å³ per formula unit, formation energy -2.078 eV/atom

Li3Mn2SbO6
Space group C2/m (No. 12), 24 atoms in the conventional cell
Cell: a = 13.016 Å, b = 3.074 Å, c = 6.225 Å, β = 102.25 °
Li ×2 at 0.0000 0.5000 0.0000; neighbours 6 O at 2.03–2.35 Å
Li ×4 at 0.3343 0.5000 0.6923; neighbours 6 O at 2.08–2.34 Å
Mn ×4 at 0.3246 0.5000 0.1473; neighbours 6 O at 2.10–2.31 Å
Sb ×2 at 0.0000 0.5000 0.5000; neighbours 6 O at 1.92–2.04 Å
O ×4 at 0.3491 0.0000 0.4188; neighbours 1 Sb at 1.92 Å, 2 Mn at 2.26 Å, 3 Li at 2.33 Å
O ×4 at 0.1592 0.5000 0.0800; neighbours 3 Li at 2.03–2.08 Å, 3 Mn at 2.10–2.13 Å
O ×4 at 0.4965 0.5000 0.7139; neighbours 2 Sb at 2.04 Å, 3 Li at 2.09–2.35 Å, 1 Mn at 2.31 Å
Volume 121.7 Å³ per formula unit, formation energy -1.998 eV/atom

Li3Mn4SbO8
Space group C2/m (No. 12), 32 atoms in the conventional cell
Cell: a = 10.396 Å, b = 6.277 Å, c = 6.254 Å, β = 125.52 °
Li ×4 at 0.7500 0.7500 0.0000; neighbours 6 O at 2.07–2.29 Å
Li ×2 at 0.0000 0.0000 0.5000; neighbours 6 O at 2.24–2.42 Å
Mn ×2 at 0.0000 0.0000 0.0000; neighbours 6 O at 2.12–2.23 Å
Mn ×4 at 0.7500 0.2500 0.5000; neighbours 6 O at 2.15–2.22 Å
Mn ×2 at 0.0000 0.5000 0.5000; neighbours 6 O at 2.12–2.22 Å
Sb ×2 at 0.5000 0.0000 0.0000; neighbours 6 O at 1.99–2.01 Å
O ×4 at 0.7646 0.5000 0.7638; neighbours 1 Sb at 1.99 Å, 2 Mn at 2.22 Å, 3 Li at 2.22–2.24 Å
O ×8 at 0.4938 0.7733 0.2208; neighbours 1 Sb at 2.01 Å, 2 Li at 2.07–2.42 Å, 3 Mn at 2.18–2.23 Å
O ×4 at 0.7502 0.0000 0.7342; neighbours 4 Mn at 2.12–2.15 Å, 2 Li at 2.29 Å
Volume 166.1 Å³ per formula unit, formation energy -2.040 eV/atom

Crystal structures (±0.07 eV per atom)

### Na2MnSb2
Space group P1 (No. 1), 5 atoms in the conventional cell
Cell: a = 3.383 Å, b = 4.269 Å, c = 8.675 Å, α = 104.03 °, β = 90.08 °, γ = 90.00 °
Na ×1; neighbours 1 Mn at 3.19 Å, 5 Sb at 3.19–3.33 Å, 6 Na at 3.33–3.38 Å
Na ×1; neighbours 5 Sb at 3.07–3.60 Å, 6 Na at 3.33–3.38 Å, 2 Mn at 3.71 Å
Mn ×1; neighbours 6 Sb at 2.85–3.14 Å, 3 Na at 3.19–3.72 Å, 2 Mn at 3.38 Å
Sb ×1; neighbours 2 Mn at 2.85 Å, 5 Na at 3.07–3.33 Å
Sb ×1; neighbours 4 Mn at 3.09–3.14 Å, 5 Na at 3.19–3.60 Å
Volume 121.6 Å³ per formula unit, formation energy -0.88 eV per formula unit

### SmTh
Space group P-6m2 (No. 187), 2 atoms in the conventional cell
Cell: a = 3.561 Å, c = 5.877 Å
Sm ×1; neighbours 6 Sm at 3.56 Å, 6 Th at 3.59 Å
Th ×1; neighbours 6 Th at 3.56 Å, 6 Sm at 3.59 Å
Volume 64.5 Å³ per formula unit, formation energy 0.04 eV per formula unit

### DySe
Space group Fm-3m (No. 225), 8 atoms in the conventional cell
Cell: a = 5.717 Å
Dy ×4; neighbours 6 Se at 2.86 Å
Se ×4; neighbours 6 Dy at 2.86 Å
Volume 46.7 Å³ per formula unit, formation energy -4.10 eV per formula unit

### Mg2Mo3O8
Space group Cm (No. 8), 26 atoms in the conventional cell
Cell: a = 10.798 Å, b = 5.629 Å, c = 4.887 Å, β = 107.31 °
Mg ×2; neighbours 6 O at 1.99–2.28 Å
Mg ×2; neighbours 6 O at 1.97–2.54 Å
Mo ×2; neighbours 6 O at 2.01–2.10 Å, 2 Mo at 2.61 Å
Mo ×4; neighbours 6 O at 1.95–2.09 Å, 2 Mo at 2.58–2.61 Å
O ×2; neighbours 2 Mo at 1.95 Å, 1 Mg at 1.97 Å
O ×2; neighbours 2 Mo at 1.99 Å, 1 Mg at 1.99 Å
O ×2; neighbours 1 Mg at 2.02 Å, 3 Mo at 2.03–2.09 Å
O ×2; neighbours 3 Mo at 2.04–2.10 Å, 1 Mg at 2.54 Å
O ×4; neighbours 2 Mo at 1.98–2.02 Å, 2 Mg at 2.05–2.15 Å
O ×4; neighbours 2 Mo at 2.01–2.07 Å, 2 Mg at 2.04–2.28 Å
Volume 141.8 Å³ per formula unit, formation energy -29.76 eV per formula unit

### Li2Co2CrO6
Space group Cmc2_1 (No. 36), 44 atoms in the conventional cell
Cell: a = 8.396 Å, b = 4.820 Å, c = 9.610 Å
Li ×8; neighbours 6 O at 2.07–2.15 Å
Cr ×4; neighbours 6 O at 1.88–1.95 Å
Co ×8; neighbours 6 O at 1.88–1.91 Å
O ×4; neighbours 2 Co at 1.91 Å, 1 Cr at 1.92 Å, 2 Li at 2.07 Å
O ×4; neighbours 1 Cr at 1.88 Å, 2 Co at 1.91 Å, 2 Li at 2.15 Å
O ×8; neighbours 2 Co at 1.90 Å, 1 Cr at 1.93 Å, 2 Li at 2.12–2.15 Å
O ×8; neighbours 2 Co at 1.88–1.91 Å, 1 Cr at 1.95 Å, 2 Li at 2.07–2.08 Å
Volume 97.2 Å³ per formula unit, formation energy -19.79 eV per formula unit

### TlTmO3
Space group Pnma (No. 62), 20 atoms in the conventional cell
Cell: a = 5.747 Å, b = 8.386 Å, c = 5.698 Å
Tm ×4; neighbours 6 O at 2.20–2.30 Å
Tl ×4; neighbours 8 O at 2.14–2.99 Å
O ×4; neighbours 2 Tl at 2.18–2.32 Å, 2 Tm at 2.30 Å
O ×8; neighbours 3 Tl at 2.14–2.99 Å, 2 Tm at 2.20 Å
Volume 68.7 Å³ per formula unit, formation energy -11.72 eV per formula unit

Polymorphs of Mn2Sb (±7 meV/atom)

a) P4/nmm, 54.3 Å³ per formula unit, relative energy 0 meV/atom
   Mn: 4 Sb at 2.75 Å, 8 Mn at 2.84–2.86 Å
   Mn: 5 Sb at 2.79–2.86 Å, 4 Mn at 2.84 Å
   Sb: 9 Mn at 2.75–2.86 Å

b) F-43m, 55.1 Å³ per formula unit, relative energy 127 meV/atom
   Mn: 4 Mn at 2.61 Å, 4 Sb at 2.61 Å
   Mn: 4 Mn at 2.61 Å, 6 Sb at 3.02 Å
   Sb: 10 Mn at 2.61–3.02 Å

c) P6_3/mmc, 51.7 Å³ per formula unit, relative energy 123 meV/atom
   Mn: 8 Mn at 2.80–3.01 Å, 6 Sb at 3.01 Å
   Mn: 5 Sb at 2.67–2.80 Å, 6 Mn at 3.01 Å
   Sb: 11 Mn at 2.67–3.01 Å